Relaxed crystal structures (calculated, ±5 kJ/mol per atom)

### Na3CuBPO7
Space group P2_1/m (No. 11), 26 atoms in the conventional cell
Cell: a = 5.133 Å, b = 6.369 Å, c = 8.887 Å, β = 91.64 °
Na ×2 at 0.2659 0.7500 0.4175
Na ×4 at 0.7479 0.9931 0.2363
Cu ×2 at 0.2766 0.2500 0.1591
B ×2 at 0.2291 0.2500 0.4338
P ×2 at 0.2124 0.7500 0.0777
O ×2 at 0.7994 0.7500 0.4180
O ×2 at 0.4650 0.2500 0.3623
O ×2 at 0.0253 0.2500 0.3280
O ×4 at 0.2836 0.9400 0.1791
O ×2 at 0.9162 0.7500 0.0419
O ×2 at 0.6387 0.2500 0.0671
Volume 145.2 Å³ per formula unit, formation energy -2633 kJ/mol

### MnH8Br2O4
Space group P2_1/c (No. 14), 60 atoms in the conventional cell
Cell: a = 6.227 Å, b = 9.640 Å, c = 12.221 Å, β = 110.88 °
Mn ×4 at 0.2501 0.8365 0.2644
H ×4 at 0.5041 0.8538 0.1216
H ×4 at 0.5645 0.9852 0.1971
H ×4 at 0.0160 0.8004 0.4145
H ×4 at 0.8249 0.8092 0.2916
H ×4 at 0.2238 0.0749 0.3924
H ×4 at 0.4801 0.0687 0.3986
H ×4 at 0.8795 0.9470 0.0685
H ×4 at 0.0070 0.0728 0.1467
Br ×4 at 0.5361 0.6893 0.4391
Br ×4 at 0.1497 0.6349 0.1106
O ×4 at 0.5383 0.8862 0.2018
O ×4 at 0.9802 0.7743 0.3327
O ×4 at 0.3290 0.0281 0.3622
O ×4 at 0.0122 0.9732 0.1355
Volume 171.4 Å³ per formula unit, formation energy -1700 kJ/mol

### RbSb2F7
Space group P2_1/c (No. 14), 40 atoms in the conventional cell
Cell: a = 12.441 Å, b = 6.557 Å, c = 8.747 Å, β = 102.51 °
Rb ×4 at 0.3880 0.7663 0.0686
Sb ×4 at 0.2817 0.2348 0.2815
Sb ×4 at 0.9175 0.2954 0.8478
F ×4 at 0.9955 0.5709 0.8473
F ×4 at 0.1463 0.6184 0.3641
F ×4 at 0.3264 0.1968 0.0831
F ×4 at 0.6069 0.9543 0.1828
F ×4 at 0.5946 0.5599 0.1325
F ×4 at 0.2187 0.9090 0.2109
F ×4 at 0.8045 0.4644 0.9102
Volume 174.2 Å³ per formula unit, formation energy -2510 kJ/mol

### Tb4ZrAl15
Space group R-3m (No. 166), 60 atoms in the conventional cell
Cell: a = 5.995 Å, c = 35.790 Å
Tb ×6 at 0.0000 0.0000 0.1314
Tb ×6 at 0.3333 0.6667 0.0663
Zr ×3 at 0.0000 0.0000 0.0000
Al ×9 at 0.0000 0.5000 0.0000
Al ×18 at 0.5017 0.4983 0.1334
Al ×18 at 0.8199 0.1801 0.0650
Volume 371.3 Å³ per formula unit, formation energy -907 kJ/mol

### Ca8Mn3N9
Space group P2_1/c (No. 14), 80 atoms in the conventional cell
Cell: a = 7.159 Å, b = 10.020 Å, c = 17.979 Å, β = 106.09 °
Ca ×4 at 0.0178 0.8753 0.0750
Ca ×4 at 0.0218 0.1271 0.5822
Ca ×4 at 0.2269 0.8743 0.7172
Ca ×4 at 0.2521 0.3632 0.7293
Ca ×4 at 0.2796 0.3759 0.9292
Ca ×4 at 0.4221 0.1184 0.8531
Ca ×4 at 0.5142 0.1193 0.6467
Ca ×4 at 0.6898 0.3729 0.5496
Mn ×4 at 0.0363 0.1233 0.7447
Mn ×4 at 0.2957 0.8688 0.5605
Mn ×4 at 0.2975 0.3808 0.5698
N ×4 at 0.0567 0.3772 0.5786
N ×4 at 0.0684 0.2307 0.8189
N ×4 at 0.3290 0.1202 0.9758
N ×4 at 0.0626 0.8814 0.5643
N ×4 at 0.2520 0.1156 0.7131
N ×4 at 0.5106 0.3717 0.6517
N ×4 at 0.5209 0.3518 0.8502
N ×4 at 0.6474 0.1261 0.5246
N ×4 at 0.8404 0.0395 0.6923
Volume 309.8 Å³ per formula unit, formation energy -1562 kJ/mol

### Ce3NSe3
Space group Pnma (No. 62), 28 atoms in the conventional cell
Cell: a = 12.717 Å, b = 4.144 Å, c = 13.362 Å
Ce ×4 at 0.0800 0.2500 0.3709
Ce ×4 at 0.7175 0.2500 0.3660
Ce ×4 at 0.5358 0.2500 0.6533
Se ×4 at 0.8649 0.2500 0.0021
Se ×4 at 0.0873 0.2500 0.6069
Se ×4 at 0.7698 0.2500 0.6959
N ×4 at 0.0489 0.2500 0.2035
Volume 176.0 Å³ per formula unit, formation energy -1436 kJ/mol